# Relaxed crystal structure (computed, ±0.05 eV per atom)

### Pm2IrAu
Space group Fm-3m (No. 225), 16 atoms in the conventional cell
Cell: a = 7.083 Å
Pm ×8 at 0.7500 0.2500 0.7500; neighbours 4 Ir at 3.07 Å, 4 Au at 3.07 Å, 6 Pm at 3.54 Å
Ir ×4 at 0.0000 0.0000 0.0000; neighbours 8 Pm at 3.07 Å
Au ×4 at 0.5000 0.5000 0.5000; neighbours 8 Pm at 3.07 Å
Volume 88.8 Å³ per formula unit, formation energy −2.84 eV per formula unit